# Relaxed crystal structures (computed, from a machine-learned potential, ±0.05 eV per atom)

K3As7
Space group Pbca (No. 61), 160 atoms in the conventional cell
Cell: a = 12.708 Å, b = 25.243 Å, c = 15.166 Å
K ×8 at 0.0474 0.6793 0.0396; neighbours 9 As at 3.34–4.00 Å, 6 K at 4.13–5.05 Å
K ×8 at 0.4526 0.9403 0.1426; neighbours 9 As at 3.28–3.62 Å, 4 K at 3.99–4.75 Å
K ×8 at 0.8845 0.5776 0.4124; neighbours 10 As at 3.39–3.84 Å, 4 K at 4.01–5.05 Å
K ×8 at 0.6298 0.6292 0.8925; neighbours 9 As at 3.29–4.00 Å, 5 K at 4.49–5.05 Å
K ×8 at 0.7795 0.7799 0.1647; neighbours 9 As at 3.29–3.53 Å, 3 K at 4.40–4.65 Å
K ×8 at 0.6307 0.5800 0.2555; neighbours 9 As at 3.29–3.73 Å, 4 K at 3.99–4.13 Å
As ×8 at 0.1196 0.4519 0.3605; neighbours 3 As at 2.36–2.54 Å, 4 K at 3.44–3.80 Å
As ×8 at 0.6237 0.3163 0.3680; neighbours 2 As at 2.36–2.41 Å, 4 K at 3.28–3.44 Å
As ×8 at 0.7021 0.2393 0.4359; neighbours 3 As at 2.40–2.42 Å, 3 K at 3.51–4.00 Å
As ×8 at 0.7145 0.5447 0.7327; neighbours 3 As at 2.36–2.54 Å, 4 K at 3.40–3.73 Å
As ×8 at 0.5671 0.6977 0.1168; neighbours 3 As at 2.35–2.53 Å, 5 K at 3.48–3.92 Å
As ×8 at 0.8164 0.5407 0.0432; neighbours 3 As at 2.40–2.44 Å, 2 K at 3.34–3.98 Å
As ×8 at 0.4473 0.8155 0.7472; neighbours 3 As at 2.36–2.52 Å, 4 K at 3.48–3.71 Å
As ×8 at 0.8710 0.5352 0.1954; neighbours 2 As at 2.36–2.41 Å, 4 K at 3.38–3.57 Å
As ×8 at 0.2253 0.3167 0.6901; neighbours 2 As at 2.36–2.40 Å, 4 K at 3.29–3.68 Å
As ×8 at 0.0490 0.3005 0.4966; neighbours 2 As at 2.35–2.42 Å, 4 K at 3.29–3.48 Å
As ×8 at 0.5142 0.7758 0.2116; neighbours 3 As at 2.36–2.53 Å, 4 K at 3.45–4.00 Å
As ×8 at 0.2198 0.5991 0.9057; neighbours 3 As at 2.35–2.51 Å, 4 K at 3.32–3.61 Å
As ×8 at 0.6354 0.5466 0.4873; neighbours 2 As at 2.35–2.44 Å, 5 K at 3.32–3.62 Å
As ×8 at 0.8711 0.0289 0.0514; neighbours 2 As at 2.36–2.40 Å, 4 K at 3.35–3.50 Å
Volume 304.1 Å³ per formula unit, formation energy -3.93 eV per formula unit

Yb2TeO2
Space group I4/mmm (No. 139), 10 atoms in the conventional cell
Cell: a = 3.847 Å, c = 12.177 Å
Yb ×4 at 0.0000 0.0000 0.3375; neighbours 4 O at 2.20 Å, 4 Te at 3.36 Å
Te ×2 at 0.0000 0.0000 0.0000; neighbours 8 Yb at 3.36 Å
O ×4 at 0.0000 0.5000 0.2500; neighbours 4 Yb at 2.20 Å
Volume 90.1 Å³ per formula unit, formation energy -14.94 eV per formula unit
Same arrangement of atoms: Er2TeO2, Y2SeO2

LiFeCAsO7
Space group P1 (No. 1), 22 atoms in the conventional cell
Cell: a = 5.048 Å, b = 6.507 Å, c = 8.368 Å, α = 96.02 °, β = 95.08 °, γ = 94.78 °
Li ×1 at 0.2667 0.4442 0.7424; neighbours 4 O at 1.87–2.09 Å
Li ×1 at 0.7822 0.8858 0.2754; neighbours 4 O at 1.88–2.24 Å
Fe ×1 at 0.8182 0.7801 0.6691; neighbours 6 O at 1.85–2.10 Å
Fe ×1 at 0.1881 0.2502 0.3324; neighbours 6 O at 1.92–2.05 Å
As ×1 at 0.7306 0.2510 0.5767; neighbours 4 O at 1.66–1.70 Å
As ×1 at 0.2756 0.7606 0.4277; neighbours 4 O at 1.66–1.71 Å
C ×1 at 0.7026 0.7456 0.9368; neighbours 3 O at 1.21–1.32 Å
C ×1 at 0.2778 0.2682 0.0544; neighbours 3 O at 1.21–1.31 Å
O ×1 at 0.3233 0.2917 0.9175; neighbours 1 C at 1.21 Å, 1 Li at 1.87 Å
O ×1 at 0.9405 0.8009 0.8938; neighbours 1 C at 1.32 Å, 1 Fe at 1.91 Å
O ×1 at 0.5393 0.6956 0.8051; neighbours 1 C at 1.31 Å, 1 Fe at 1.97 Å, 1 Li at 2.04 Å
O ×1 at 0.7399 0.0710 0.7034; neighbours 1 As at 1.66 Å, 1 Fe at 1.96 Å
O ×1 at 0.9079 0.4702 0.6591; neighbours 1 As at 1.67 Å, 1 Li at 1.91 Å, 1 Fe at 2.10 Å
O ×1 at 0.1539 0.8399 0.6038; neighbours 1 As at 1.69 Å, 1 Fe at 1.85 Å
O ×1 at 0.4084 0.3034 0.5347; neighbours 1 As at 1.70 Å, 1 Fe at 1.92 Å, 1 Li at 2.09 Å
O ×1 at 0.6107 0.7419 0.4644; neighbours 1 As at 1.71 Å, 1 Fe at 1.91 Å, 1 Li at 2.13 Å
O ×1 at 0.8485 0.1628 0.4013; neighbours 1 As at 1.70 Å, 1 Fe at 1.92 Å, 1 Li at 1.98 Å
O ×1 at 0.2291 0.9387 0.3010; neighbours 1 As at 1.67 Å, 1 Fe at 2.05 Å, 1 Li at 2.24 Å
O ×1 at 0.1114 0.5397 0.3423; neighbours 1 As at 1.66 Å, 1 Fe at 1.95 Å
O ×1 at 0.4550 0.2912 0.1807; neighbours 1 C at 1.31 Å, 1 Fe at 1.95 Å
O ×1 at 0.0451 0.2181 0.1040; neighbours 1 C at 1.31 Å, 1 Fe at 1.97 Å
O ×1 at 0.6453 0.7449 0.0742; neighbours 1 C at 1.21 Å, 1 Li at 1.88 Å
Volume 135.5 Å³ per formula unit, formation energy -16.48 eV per formula unit